## Relaxed crystal structure (calculated, ±0.03 eV/atom)

RbSbClF3
Space group Pbca (No. 61), 48 atoms in the conventional cell
Cell: a = 8.051 Å, b = 8.192 Å, c = 14.902 Å
Rb ×8 at 0.1790 0.6972 0.9417; neighbours 6 F at 2.77–3.58 Å, 3 Cl at 3.35–3.39 Å
Sb ×8 at 0.1307 0.5012 0.6804; neighbours 3 F at 1.94 Å
Cl ×8 at 0.0167 0.8729 0.6478; neighbours 3 Rb at 3.35–3.39 Å
F ×8 at 0.1601 0.5306 0.5519; neighbours 1 Sb at 1.94 Å, 2 Rb at 2.77–2.80 Å
F ×8 at 0.3932 0.4977 0.8451; neighbours 1 Sb at 1.95 Å, 2 Rb at 2.78–2.91 Å
F ×8 at 0.3843 0.7697 0.6539; neighbours 1 Sb at 1.94 Å, 2 Rb at 2.83–3.58 Å
Volume 122.9 Å³ per formula unit, formation energy −2.407 eV/atom